Crystal structures (computed, ±0.07 eV per atom)

Pr2IrNi
Space group Fm-3m (No. 225), 16 atoms in the conventional cell
Cell: a = 6.975 Å
Pr ×8 at 0.2500 0.2500 0.7500; neighbours 4 Ir at 3.02 Å, 4 Ni at 3.02 Å, 18 Pr at 3.49–4.93 Å
Ni ×4 at 0.5000 0.0000 0.0000; neighbours 8 Pr at 3.02 Å
Ir ×4 at 0.5000 0.5000 0.0000; neighbours 8 Pr at 3.02 Å
Volume 84.8 Å³ per formula unit, formation energy −1.90 eV per formula unit

Li5Ni3Nb2O10
Space group P-1 (No. 2), 20 atoms in the conventional cell
Cell: a = 5.112 Å, b = 5.122 Å, c = 7.731 Å, α = 71.51 °, β = 71.64 °, γ = 79.98 °
Li ×2 at 0.5148 0.7706 0.3995; neighbours 6 O at 2.05–2.26 Å
Li ×2 at 0.5053 0.5823 0.8028; neighbours 6 O at 2.08–2.19 Å
Li ×1 at 0.0000 0.5000 0.5000; neighbours 6 O at 2.05–2.16 Å
Nb ×2 at 0.0094 0.8996 0.6920; neighbours 6 O at 1.92–2.08 Å, 1 Nb at 2.84 Å
Ni ×1 at 0.5000 0.0000 0.0000; neighbours 6 O at 2.07–2.10 Å
Ni ×2 at 0.9957 0.3036 0.8979; neighbours 6 O at 2.06–2.09 Å
O ×2 at 0.2381 0.9502 0.8530; neighbours 1 Nb at 2.05 Å, 3 Ni at 2.07–2.10 Å, 2 Li at 2.18 Å
O ×2 at 0.7617 0.6611 0.9429; neighbours 3 Ni at 2.07 Å, 1 Nb at 2.08 Å, 2 Li at 2.10–2.15 Å
O ×2 at 0.7568 0.8485 0.5461; neighbours 2 Nb at 2.03–2.06 Å, 4 Li at 2.05–2.26 Å
O ×2 at 0.2441 0.7725 0.2483; neighbours 1 Nb at 2.02 Å, 2 Ni at 2.06 Å, 3 Li at 2.07–2.16 Å
O ×2 at 0.2335 0.5683 0.6543; neighbours 1 Nb at 1.92 Å, 4 Li at 2.05–2.11 Å, 1 Ni at 2.09 Å
Volume 181.6 Å³ per formula unit, formation energy −43.49 eV per formula unit

ThNiSi2
Space group Cmcm (No. 63), 16 atoms in the conventional cell
Cell: a = 4.120 Å, b = 16.320 Å, c = 4.079 Å
Th ×4 at 0.0000 0.3946 0.2500; neighbours 10 Si at 3.09–3.14 Å, 5 Ni at 3.15–3.49 Å, 6 Th at 4.00–4.12 Å
Si ×4 at 0.0000 0.0391 0.2500; neighbours 1 Ni at 2.31 Å, 2 Si at 2.41 Å, 6 Th at 3.09–3.13 Å
Si ×4 at 0.5000 0.2495 0.2500; neighbours 4 Ni at 2.34 Å, 4 Th at 3.11–3.14 Å
Ni ×4 at 0.0000 0.1805 0.2500; neighbours 5 Si at 2.31–2.35 Å, 5 Th at 3.15–3.49 Å
Volume 68.6 Å³ per formula unit, formation energy −3.52 eV per formula unit

Sr2PtH8O8
Space group P2_1/c (No. 14), 38 atoms in the conventional cell
Cell: a = 5.944 Å, b = 10.956 Å, c = 5.956 Å, β = 113.06 °
Sr ×4 at 0.7727 0.6278 0.6055; neighbours 8 O at 2.47–2.74 Å
H ×4 at 0.3522 0.6927 0.7649; neighbours 1 O at 0.97 Å
H ×4 at 0.7384 0.3752 0.8329; neighbours 1 O at 0.99 Å
H ×4 at 0.9106 0.9120 0.6590; neighbours 1 O at 0.97 Å
H ×4 at 0.1338 0.7398 0.4240; neighbours 1 O at 0.96 Å
Pt ×2 at 0.5000 0.0000 0.5000; neighbours 6 O at 2.01 Å
O ×4 at 0.5165 0.6689 0.8744; neighbours 1 H at 0.97 Å, 1 Pt at 2.01 Å, 2 Sr at 2.65–2.74 Å
O ×4 at 0.6162 0.4388 0.7466; neighbours 1 H at 0.99 Å, 1 Pt at 2.01 Å, 2 Sr at 2.54 Å
O ×4 at 0.8470 0.9738 0.7349; neighbours 1 H at 0.97 Å, 1 Pt at 2.01 Å, 2 Sr at 2.66–2.68 Å
O ×4 at 0.0566 0.7705 0.5279; neighbours 1 H at 0.96 Å, 2 Sr at 2.47–2.66 Å
Volume 178.4 Å³ per formula unit, formation energy −29.87 eV per formula unit

Mo2Ru
Space group P4_2/mnm (No. 136), 30 atoms in the conventional cell
Cell: a = 9.559 Å, c = 4.906 Å
Mo ×4 at 0.6043 0.3957 0.5000; neighbours 9 Mo at 2.63–3.18 Å, 6 Ru at 2.83–2.90 Å
Mo ×8 at 0.8708 0.4621 0.5000; neighbours 10 Mo at 2.57–3.05 Å, 4 Ru at 2.68 Å
Mo ×8 at 0.8207 0.1793 0.2484; neighbours 9 Mo at 2.44–3.18 Å, 5 Ru at 2.72–2.79 Å
Ru ×2 at 0.0000 0.0000 0.5000; neighbours 4 Ru at 2.60 Å, 8 Mo at 2.72–2.83 Å
Ru ×8 at 0.9309 0.7371 0.5000; neighbours 2 Ru at 2.60–2.62 Å, 10 Mo at 2.68–2.90 Å
Volume 44.8 Å³ per formula unit, formation energy 0.07 eV per formula unit

YBi2IO4
Space group P4/mmm (No. 123), 8 atoms in the conventional cell
Cell: a = 3.881 Å, c = 9.510 Å
Y ×1 at 0.0000 0.0000 0.0000; neighbours 8 O at 2.37 Å
Bi ×2 at 0.5000 0.5000 0.2584; neighbours 4 O at 2.23 Å, 4 I at 3.58 Å
I ×1 at 0.0000 0.0000 0.5000; neighbours 8 Bi at 3.58 Å
O ×4 at 0.5000 0.0000 0.1437; neighbours 2 Bi at 2.23 Å, 2 Y at 2.37 Å
Volume 143.3 Å³ per formula unit, formation energy −16.56 eV per formula unit

NbBr5
Space group Pnma (No. 62), 48 atoms in the conventional cell
Cell: a = 12.772 Å, b = 18.510 Å, c = 6.052 Å
Nb ×8 at 0.1245 0.1380 0.9961; neighbours 6 Br at 2.41–2.71 Å
Br ×8 at 0.7103 0.0562 0.2520; neighbours 1 Nb at 2.41 Å
Br ×4 at 0.2040 0.2500 0.2293; neighbours 2 Nb at 2.71 Å
Br ×4 at 0.0451 0.2500 0.7630; neighbours 2 Nb at 2.70 Å
Br ×8 at 0.9688 0.3479 0.2320; neighbours 1 Nb at 2.46 Å
Br ×8 at 0.2196 0.6521 0.2609; neighbours 1 Nb at 2.46 Å
Br ×8 at 0.0389 0.4437 0.7440; neighbours 1 Nb at 2.41 Å
Volume 178.8 Å³ per formula unit, formation energy −5.55 eV per formula unit

NaPrHf4O12
Space group Cm (No. 8), 36 atoms in the conventional cell
Cell: a = 7.857 Å, b = 7.929 Å, c = 8.142 Å, β = 90.03 °
Na ×2 at 0.9873 0.5000 0.9920; neighbours 4 O at 2.25–2.27 Å
Pr ×2 at 0.5268 0.5000 0.5147; neighbours 10 O at 2.18–3.17 Å
Hf ×4 at 0.2521 0.2660 0.2343; neighbours 6 O at 1.96–2.23 Å
Hf ×4 at 0.2489 0.2564 0.7663; neighbours 6 O at 1.99–2.24 Å
O ×4 at 0.0042 0.1927 0.2962; neighbours 2 Hf at 2.07–2.09 Å, 1 Pr at 2.35 Å
O ×4 at 0.9983 0.7937 0.7042; neighbours 2 Hf at 2.05–2.07 Å, 1 Pr at 2.26 Å
O ×2 at 0.7617 0.5000 0.3228; neighbours 2 Hf at 2.23 Å, 1 Pr at 2.42 Å
O ×2 at 0.1801 0.5000 0.1958; neighbours 2 Hf at 1.96 Å, 1 Na at 2.25 Å
O ×2 at 0.1957 0.5000 0.7987; neighbours 2 Hf at 1.99 Å, 1 Na at 2.27 Å
O ×2 at 0.7523 0.5000 0.6702; neighbours 1 Pr at 2.18 Å, 2 Hf at 2.18 Å
O ×4 at 0.7809 0.6981 0.0019; neighbours 2 Hf at 1.98 Å, 1 Na at 2.26 Å
O ×4 at 0.2642 0.3232 0.5000; neighbours 2 Hf at 2.21–2.24 Å, 2 Pr at 2.50–3.17 Å
Volume 253.6 Å³ per formula unit, formation energy −52.85 eV per formula unit